Relaxed crystal structure (computed, from a machine-learned potential, ±0.03 eV/atom)

### Li9Co5Mn2O16
Space group P1 (No. 1), 32 atoms in the conventional cell
Cell: a = 4.864 Å, b = 5.614 Å, c = 9.520 Å, α = 81.51 °, β = 85.24 °, γ = 89.99 °
Li ×1 at 0.1362 0.1918 0.2650; neighbours 6 O at 1.97–2.24 Å
Li ×1 at 0.8930 0.3237 0.7322; neighbours 6 O at 1.93–2.26 Å
Li ×1 at 0.6051 0.4378 0.2665; neighbours 6 O at 1.95–2.26 Å
Li ×1 at 0.1313 0.6738 0.2692; neighbours 6 O at 1.95–2.24 Å
Li ×1 at 0.8759 0.8094 0.7383; neighbours 6 O at 1.92–2.18 Å
Li ×1 at 0.6188 0.9310 0.2622; neighbours 6 O at 1.91–2.19 Å
Li ×1 at 0.3687 0.0721 0.7337; neighbours 6 O at 1.99–2.24 Å
Li ×1 at 0.3709 0.5605 0.7323; neighbours 6 O at 1.97–2.24 Å
Li ×1 at 0.2502 0.3804 0.5003; neighbours 6 O at 1.98–2.04 Å
Mn ×1 at 0.9998 0.9996 0.9999; neighbours 6 O at 1.90 Å
Mn ×1 at 0.7503 0.1314 0.4999; neighbours 6 O at 1.87–1.95 Å
Co ×1 at 0.5004 0.2509 0.9997; neighbours 6 O at 1.90–1.93 Å
Co ×1 at 0.9999 0.4997 0.0002; neighbours 6 O at 1.90–1.92 Å
Co ×1 at 0.7499 0.6228 0.4998; neighbours 6 O at 1.91–1.94 Å
Co ×1 at 0.5000 0.7486 0.0006; neighbours 6 O at 1.90–1.93 Å
Co ×1 at 0.2497 0.8738 0.5000; neighbours 6 O at 1.90–1.93 Å
O ×1 at 0.3119 0.9735 0.1085; neighbours 1 Mn at 1.90 Å, 2 Co at 1.93 Å, 3 Li at 2.16–2.23 Å
O ×1 at 0.0514 0.0851 0.6144; neighbours 1 Mn at 1.89 Å, 1 Co at 1.93 Å, 4 Li at 1.95–2.04 Å
O ×1 at 0.8168 0.2209 0.1075; neighbours 1 Mn at 1.90 Å, 2 Co at 1.91 Å, 3 Li at 2.19–2.26 Å
O ×1 at 0.3161 0.4721 0.1076; neighbours 3 Co at 1.90 Å, 3 Li at 2.14–2.18 Å
O ×1 at 0.0572 0.6084 0.6139; neighbours 2 Co at 1.90 Å, 4 Li at 1.92–1.98 Å
O ×1 at 0.8178 0.7243 0.1083; neighbours 1 Mn at 1.90 Å, 2 Co at 1.91 Å, 3 Li at 2.17–2.24 Å
O ×1 at 0.5630 0.8481 0.6104; neighbours 2 Co at 1.92–1.94 Å, 1 Mn at 1.95 Å, 3 Li at 2.02 Å
O ×1 at 0.5846 0.3420 0.6155; neighbours 1 Mn at 1.87 Å, 1 Co at 1.92 Å, 4 Li at 1.93–2.03 Å
O ×1 at 0.9152 0.3998 0.3842; neighbours 1 Mn at 1.87 Å, 1 Co at 1.92 Å, 4 Li at 1.95–2.04 Å
O ×1 at 0.6836 0.5271 0.8942; neighbours 3 Co at 1.90 Å, 3 Li at 2.16–2.24 Å
O ×1 at 0.4427 0.6654 0.3859; neighbours 2 Co at 1.91 Å, 4 Li at 1.91–1.98 Å
O ×1 at 0.9367 0.9035 0.3894; neighbours 2 Co at 1.92–1.94 Å, 1 Mn at 1.95 Å, 3 Li at 2.03–2.05 Å
O ×1 at 0.6863 0.0257 0.8921; neighbours 1 Mn at 1.90 Å, 2 Co at 1.92 Å, 3 Li at 2.18–2.26 Å
O ×1 at 0.4481 0.1427 0.3858; neighbours 1 Mn at 1.89 Å, 1 Co at 1.93 Å, 4 Li at 1.93–2.04 Å
O ×1 at 0.1837 0.2762 0.8905; neighbours 1 Mn at 1.91 Å, 2 Co at 1.92 Å, 3 Li at 2.14–2.17 Å
O ×1 at 0.1845 0.7778 0.8920; neighbours 1 Mn at 1.91 Å, 2 Co at 1.91 Å, 3 Li at 2.17–2.22 Å
Volume 256.2 Å³ per formula unit, formation energy -1.902 eV/atom